# Crystal structures (computed, ±0.7 kcal/mol per atom)

CoFe2O4
Space group Cm (No. 8), 168 atoms in the conventional cell
Cell: a = 10.240 Å, b = 5.919 Å, c = 28.911 Å, β = 90.38 °
Fe: neighbours 4 to 6 O at 1.87–2.07 Å
Co: neighbours 4 to 6 O at 1.95–2.11 Å
O: neighbours 2 to 4 Fe at 1.87–2.07 Å, 0 to 2 Co at 1.95–2.11 Å
Volume 73.0 Å³ per formula unit, formation energy -258 kcal/mol

---

Co3FeO8
Space group P6_3mc (No. 186), 24 atoms in the conventional cell
Cell: a = 5.546 Å, c = 8.427 Å
Fe ×2 at 0.6667 0.3333 0.9896; neighbours 6 O at 1.85–1.89 Å
Co ×6 at 0.8319 0.6638 0.7095; neighbours 6 O at 1.85–1.87 Å
O ×6 at 0.8326 0.6652 0.0999; neighbours 1 Fe at 1.85 Å, 2 Co at 1.86 Å
O ×6 at 0.5197 0.4803 0.8412; neighbours 2 Co at 1.87 Å, 1 Fe at 1.89 Å
O ×2 at 0.6667 0.3333 0.5967; neighbours 3 Co at 1.85 Å
O ×2 at 0.0000 0.0000 0.8198; neighbours 3 Co at 1.86 Å
Volume 112.2 Å³ per formula unit, formation energy -279 kcal/mol
Same arrangement of atoms: Co3CrO8, MnTi3O8, Co3NiO8, Co3NbO8

---

Co2FeO6
Space group C2/m (No. 12), 18 atoms in the conventional cell
Cell: a = 11.927 Å, b = 2.804 Å, c = 5.428 Å, β = 100.60 °
Fe ×2 at 0.5000 0.0000 0.5000; neighbours 6 O at 1.85–1.88 Å
Co ×4 at 0.1667 0.0000 0.8354; neighbours 6 O at 1.85–1.91 Å
O ×4 at 0.1571 0.5000 0.6008; neighbours 1 Fe at 1.85 Å, 2 Co at 1.88 Å
O ×4 at 0.4950 0.5000 0.2687; neighbours 2 Fe at 1.88 Å, 1 Co at 1.91 Å
O ×4 at 0.3237 0.0000 0.9365; neighbours 3 Co at 1.85 Å
Volume 89.2 Å³ per formula unit, formation energy -209 kcal/mol